Relaxed crystal structure (calculated, machine-learned potential, ±0.03 eV per atom)

### TlBr
Space group Fm-3m (No. 225), 8 atoms in the conventional cell
Cell: a = 6.586 Å
Tl ×4 at 0.0000 0.0000 0.0000; neighbours 6 Br at 3.29 Å
Br ×4 at 0.0000 0.5000 0.0000; neighbours 6 Tl at 3.29 Å
Volume 71.4 Å³ per formula unit, formation energy -1.67 eV per formula unit
Same arrangement of atoms: VN, MgO, ZrN, LuS

---

Relaxed crystal structure (±3 kJ/mol per atom)

Na3BrCl2
Space group I4/mmm (No. 139), 12 atoms in the conventional cell
Cell: a = 4.033 Å, c = 17.060 Å
Na ×4 at 0.5000 0.5000 0.1709; neighbours 5 Cl at 2.76–2.85 Å, 1 Br at 2.92 Å
Na ×2 at 0.0000 0.0000 0.0000; neighbours 4 Br at 2.85 Å, 2 Cl at 2.86 Å
Br ×2 at 0.0000 0.0000 0.5000; neighbours 6 Na at 2.85–2.92 Å
Cl ×4 at 0.5000 0.5000 0.3324; neighbours 6 Na at 2.76–2.86 Å
Volume 138.7 Å³ per formula unit, formation energy -1175 kJ/mol